Relaxed crystal structures (computed, ±0.7 kcal/mol per atom)

KAuI4O12
Space group C2 (No. 5), 36 atoms in the conventional cell
Cell: a = 13.306 Å, b = 5.355 Å, c = 8.347 Å, β = 109.23 °
K ×2 at 0.0000 0.9749 0.0000
Au ×2 at 0.0000 0.8126 0.5000
I ×4 at 0.6542 0.9951 0.3431
I ×4 at 0.6776 0.0404 0.8330
O ×4 at 0.6472 0.8279 0.5260
O ×4 at 0.5263 0.9251 0.1932
O ×4 at 0.6201 0.3133 0.4089
O ×4 at 0.8012 0.1277 0.8065
O ×4 at 0.6984 0.1643 0.0417
O ×4 at 0.6025 0.3298 0.7324
Volume 280.8 Å³ per formula unit, formation energy -198 kcal/mol

---

K2AuI5O15
Space group Cmc2_1 (No. 36), 92 atoms in the conventional cell
Cell: a = 11.508 Å, b = 11.651 Å, c = 11.341 Å
K ×8 at 0.7712 0.2602 0.4310
Au ×4 at 0.0000 0.4860 0.3186
I ×4 at 0.0000 0.9980 0.4378
I ×4 at 0.0000 0.2604 0.1522
I ×4 at 0.0000 0.7543 0.2114
I ×8 at 0.2439 0.0156 0.1868
O ×4 at 0.0000 0.1359 0.5105
O ×8 at 0.1187 0.9282 0.5149
O ×8 at 0.8793 0.3418 0.0981
O ×4 at 0.0000 0.3158 0.3088
O ×8 at 0.1172 0.8406 0.2669
O ×4 at 0.0000 0.6547 0.3422
O ×8 at 0.3435 0.1176 0.1251
O ×8 at 0.1460 0.1065 0.2679
O ×8 at 0.3285 0.9819 0.3258
Volume 380.1 Å³ per formula unit, formation energy -324 kcal/mol